Crystal structures (calculated, ±0.04 eV per atom)

### Ce2Th2O7
Space group P-4m2 (No. 115), 11 atoms in the conventional cell
Cell: a = 3.938 Å, c = 11.218 Å
Ce ×2 at 0.0000 0.5000 0.3614; neighbours 6 O at 2.29–2.51 Å
Th ×2 at 0.0000 0.5000 0.8757; neighbours 8 O at 2.36–2.47 Å
O ×1 at 0.0000 0.0000 0.5000; neighbours 4 Ce at 2.51 Å
O ×2 at 0.5000 0.5000 0.7431; neighbours 2 Ce at 2.29 Å, 2 Th at 2.47 Å
O ×2 at 0.0000 0.0000 0.7594; neighbours 2 Th at 2.36 Å, 2 Ce at 2.39 Å
O ×1 at 0.0000 0.0000 0.0000; neighbours 4 Th at 2.41 Å
O ×1 at 0.5000 0.5000 0.0000; neighbours 4 Th at 2.41 Å
Volume 174.0 Å³ per formula unit, formation energy −43.55 eV per formula unit
Same arrangement of atoms: La2Th2O7

### Ni2Sm2O5
Space group Ima2 (No. 46), 36 atoms in the conventional cell
Cell: a = 15.216 Å, b = 5.581 Å, c = 5.254 Å
Sm ×8 at 0.8914 0.5174 0.4975; neighbours 8 O at 2.30–2.87 Å
Ni ×4 at 0.5000 0.0000 0.4874; neighbours 6 O at 1.94–2.13 Å
Ni ×4 at 0.7500 0.4447 0.0321; neighbours 4 O at 1.92–2.03 Å
O ×8 at 0.5205 0.2558 0.2430; neighbours 2 Ni at 1.94 Å, 4 Sm at 2.39–2.70 Å
O ×8 at 0.8634 0.5800 0.9606; neighbours 2 Ni at 1.92–2.13 Å, 3 Sm at 2.30–2.87 Å
O ×4 at 0.7500 0.3957 0.4143; neighbours 2 Ni at 2.00–2.03 Å, 2 Sm at 2.30 Å
Volume 111.5 Å³ per formula unit, formation energy −22.68 eV per formula unit